## Crystal structures (calculated, machine-learned potential, ±5 kJ/mol per atom)

La2Co3
Space group Cmce (No. 64), 20 atoms in the conventional cell
Cell: a = 4.882 Å, b = 10.300 Å, c = 7.821 Å
La ×8 at 0.0000 0.1539 0.5914; neighbours 10 Co at 3.00–3.64 Å, 9 La at 3.45–4.88 Å
Co ×8 at 0.2500 0.4139 0.7500; neighbours 4 Co at 2.44–2.47 Å, 6 La at 3.02–3.19 Å
Co ×4 at 0.5000 0.5000 0.0000; neighbours 4 Co at 2.47 Å, 8 La at 3.00–3.64 Å
Volume 98.3 Å³ per formula unit, formation energy −18 kJ/mol

B2CN
Space group P3m1 (No. 156), 4 atoms in the conventional cell
Cell: a = 2.557 Å, c = 4.426 Å
B ×1 at 0.6667 0.3333 0.1718; neighbours 1 N at 1.51 Å, 3 C at 1.65 Å
B ×1 at 0.0000 0.0000 0.6402; neighbours 3 N at 1.58 Å, 1 C at 1.61 Å
C ×1 at 0.0000 0.0000 0.0031; neighbours 4 B at 1.61–1.65 Å
N ×1 at 0.6667 0.3333 0.5138; neighbours 4 B at 1.51–1.58 Å
Volume 25.1 Å³ per formula unit, formation energy −139 kJ/mol
Same arrangement of atoms: Cd2TeSe

Pb2TeO5
Space group C2/c (No. 15), 32 atoms in the conventional cell
Cell: a = 12.990 Å, b = 5.692 Å, c = 7.499 Å, β = 123.73 °
Te ×4 at 0.5000 0.0000 0.5000; neighbours 6 O at 1.89–2.01 Å
Pb ×8 at 0.6601 0.4936 0.5027; neighbours 7 O at 2.35–3.00 Å
O ×8 at 0.5567 0.2985 0.1300; neighbours 1 Te at 1.89 Å, 3 Pb at 2.35–2.65 Å
O ×8 at 0.6653 0.1130 0.6295; neighbours 1 Te at 1.91 Å, 3 Pb at 2.35–3.00 Å
O ×4 at 0.0000 0.6262 0.7500; neighbours 2 Te at 2.01 Å, 2 Pb at 2.87 Å
Volume 115.3 Å³ per formula unit, formation energy −942 kJ/mol

Pb2As3BrO6
Space group P2_1/m (No. 11), 24 atoms in the conventional cell
Cell: a = 8.249 Å, b = 5.335 Å, c = 10.558 Å, β = 107.69 °
As ×2 at 0.2308 0.2500 0.5830; neighbours 3 O at 1.76–1.83 Å
As ×2 at 0.1043 0.2500 0.8386; neighbours 3 O at 1.76–1.80 Å
As ×2 at 0.1002 0.2500 0.1829; neighbours 3 O at 1.74–1.82 Å
Pb ×2 at 0.6556 0.2500 0.6085; neighbours 8 O at 2.46–2.93 Å, 1 Br at 3.31 Å
Pb ×2 at 0.5325 0.2500 0.2190; neighbours 3 O at 2.30–2.36 Å, 3 Br at 3.37–3.69 Å
Br ×2 at 0.3030 0.7500 0.0698; neighbours 4 Pb at 3.31–3.69 Å
O ×4 at 0.0186 0.9972 0.2628; neighbours 2 As at 1.80–1.82 Å, 1 Pb at 2.93 Å
O ×4 at 0.3789 0.0078 0.5906; neighbours 1 As at 1.76 Å, 3 Pb at 2.36–2.58 Å
O ×2 at 0.7322 0.7500 0.2372; neighbours 2 As at 1.76–1.83 Å
O ×2 at 0.3024 0.2500 0.2985; neighbours 1 As at 1.74 Å, 3 Pb at 2.30–2.83 Å
Volume 221.3 Å³ per formula unit, formation energy −1539 kJ/mol

---

## Crystal structure (±1.2 kcal/mol per atom)

### ScFeRh2
Space group P4/mmm (No. 123), 4 atoms in the conventional cell
Cell: a = 4.318 Å, c = 3.150 Å
Sc ×1; neighbours 8 Rh at 2.67 Å, 4 Fe at 3.05 Å, 2 Sc at 3.15 Å
Fe ×1; neighbours 8 Rh at 2.67 Å, 4 Sc at 3.05 Å, 2 Fe at 3.15 Å
Rh ×2; neighbours 4 Sc at 2.67 Å, 4 Fe at 2.67 Å, 6 Rh at 3.05–3.15 Å
Volume 58.7 Å³ per formula unit, formation energy -53 kcal/mol
Same arrangement of atoms: LiCoZn2, TiCrTc2, HfTaRu2, Zr2MoPt